# Crystal structure (computed, ±3 kJ/mol per atom)

### LiVSiO4
Space group Pnma (No. 62), 28 atoms in the conventional cell
Cell: a = 10.236 Å, b = 5.685 Å, c = 4.700 Å
Li ×4 at 0.5000 0.5000 0.5000; neighbours 6 O at 2.02–2.26 Å
V ×4 at 0.7722 0.7500 0.4983; neighbours 6 O at 1.96–2.10 Å
Si ×4 at 0.9079 0.2500 0.4457; neighbours 4 O at 1.59–1.66 Å
O ×4 at 0.0986 0.7500 0.2156; neighbours 1 Si at 1.59 Å, 2 Li at 2.02 Å, 1 V at 2.04 Å
O ×4 at 0.9484 0.7500 0.6915; neighbours 1 Si at 1.61 Å, 1 V at 2.02 Å, 2 Li at 2.10 Å
O ×8 at 0.3250 0.4664 0.2093; neighbours 1 Si at 1.66 Å, 2 V at 1.96–2.10 Å, 1 Li at 2.26 Å
Volume 68.4 Å³ per formula unit, formation energy -1901 kJ/mol